## Relaxed crystal structures (computed, machine-learned potential, ±5 kJ/mol per atom)

### EuPdSn
Space group Pnma (No. 62), 12 atoms in the conventional cell
Cell: a = 7.490 Å, b = 4.672 Å, c = 7.962 Å
Eu ×4; neighbours 6 Pd at 3.08–3.80 Å, 6 Sn at 3.28–3.45 Å, 6 Eu at 3.74–4.67 Å
Sn ×4; neighbours 4 Pd at 2.73–2.77 Å, 6 Eu at 3.28–3.45 Å
Pd ×4; neighbours 4 Sn at 2.73–2.77 Å, 6 Eu at 3.08–3.80 Å
Volume 69.6 Å³ per formula unit, formation energy -255 kJ/mol

---

### EuPdTl2
Space group Cmcm (No. 63), 16 atoms in the conventional cell
Cell: a = 4.483 Å, b = 10.777 Å, c = 7.945 Å
Eu ×4; neighbours 3 Pd at 3.05–3.24 Å, 10 Tl at 3.37–3.57 Å, 4 Eu at 4.24–4.48 Å
Tl ×8; neighbours 3 Pd at 2.84–2.85 Å, 4 Tl at 3.17–3.31 Å, 5 Eu at 3.37–3.57 Å
Pd ×4; neighbours 6 Tl at 2.84–2.85 Å, 3 Eu at 3.05–3.24 Å
Volume 96.0 Å³ per formula unit, formation energy -224 kJ/mol

---

### YbEuPd2
Space group Fm-3m (No. 225), 16 atoms in the conventional cell
Cell: a = 7.063 Å
Yb ×4; neighbours 8 Pd at 3.06 Å, 6 Eu at 3.53 Å
Eu ×4; neighbours 8 Pd at 3.06 Å, 6 Yb at 3.53 Å
Pd ×8; neighbours 4 Eu at 3.06 Å, 4 Yb at 3.06 Å
Volume 88.1 Å³ per formula unit, formation energy -252 kJ/mol

---

### Pm3Eu
Space group P6_3/mmc (No. 194), 8 atoms in the conventional cell
Cell: a = 7.353 Å, c = 5.917 Å
Pm ×6; neighbours 8 Pm at 3.60–3.76 Å, 4 Eu at 3.67 Å
Eu ×2; neighbours 12 Pm at 3.67 Å
Volume 138.5 Å³ per formula unit, formation energy 39 kJ/mol

---

### PmEuPt2
Space group Fm-3m (No. 225), 16 atoms in the conventional cell
Cell: a = 7.075 Å
Pm ×4; neighbours 8 Pt at 3.06 Å, 6 Eu at 3.54 Å
Eu ×4; neighbours 8 Pt at 3.06 Å, 6 Pm at 3.54 Å
Pt ×8; neighbours 4 Eu at 3.06 Å, 4 Pm at 3.06 Å
Volume 88.5 Å³ per formula unit, formation energy -353 kJ/mol

---

### PmEuRh2
Space group Fm-3m (No. 225), 16 atoms in the conventional cell
Cell: a = 6.904 Å
Pm ×4; neighbours 8 Rh at 2.99 Å, 6 Eu at 3.45 Å, 12 Pm at 4.88 Å
Eu ×4; neighbours 8 Rh at 2.99 Å, 6 Pm at 3.45 Å, 12 Eu at 4.88 Å
Rh ×8; neighbours 4 Eu at 2.99 Å, 4 Pm at 2.99 Å, 6 Rh at 3.45 Å
Volume 82.3 Å³ per formula unit, formation energy -190 kJ/mol

---

### PmEuZn2
Space group Fm-3m (No. 225), 16 atoms in the conventional cell
Cell: a = 7.369 Å
Pm ×4; neighbours 8 Zn at 3.19 Å, 6 Eu at 3.68 Å
Eu ×4; neighbours 8 Zn at 3.19 Å, 6 Pm at 3.68 Å
Zn ×8; neighbours 4 Eu at 3.19 Å, 4 Pm at 3.19 Å
Volume 100.0 Å³ per formula unit, formation energy -100 kJ/mol

---

### Pr2EuS4
Space group I-42d (No. 122), 28 atoms in the conventional cell
Cell: a = 8.589 Å, c = 8.549 Å
Pr ×8; neighbours 8 S at 2.84–3.05 Å
Eu ×4; neighbours 8 S at 2.92–3.08 Å
S ×16; neighbours 4 Pr at 2.84–3.05 Å, 2 Eu at 2.92–3.08 Å
Volume 157.7 Å³ per formula unit, formation energy -1659 kJ/mol

## Relaxed crystal structure (±0.03 eV per atom)

Pr2EuSe4
Space group I-42d (No. 122), 28 atoms in the conventional cell
Cell: a = 8.923 Å, c = 8.894 Å
Pr ×8; neighbours 8 Se at 2.96–3.17 Å
Eu ×4; neighbours 8 Se at 3.03–3.20 Å
Se ×16; neighbours 4 Pr at 2.96–3.17 Å, 2 Eu at 3.03–3.20 Å
Volume 177.0 Å³ per formula unit, formation energy -15.96 eV per formula unit